Solid-state reactions, energies at 0 K (computed)

3 BaSe + 2 NdBr3 = 3 BaBr2 + Nd2Se3   -237 ± 40 kJ/mol
NaCl + AgBr = NaBr + AgCl   24 ± 3 kJ/mol
3 Li2O + Sc2S3 = 3 Li2S + Sc2O3   -392 ± 30 kJ/mol
2 Li3N + Lu2O3 = 3 Li2O + 2 LuN   -323 ± 40 kJ/mol
3 SrSe + 2 YN = Sr3N2 + Y2Se3   777 ± 30 kJ/mol
Zn3N2 + 2 LuI3 = 3 ZnI2 + 2 LuN   -286 ± 40 kJ/mol

Mixtures of solids and their lowest-energy products at 0 K

BaSe + Lu2Se3 → BaLu2Se4   −48 ± 20 kJ/mol
TcI4 + CdI2: no products of lower energy found
MgCl2 + Ti: no products of lower energy found

BaSe + Li: no products of lower energy found
CuBr2 + 2 Rb → Cu + 2 RbBr   -653 ± 10 kJ/mol
WBr6 + 6 Li → W + 6 LiBr   -1771 ± 20 kJ/mol
UCl6 + MoCl4 → MoCl5 + UCl5   -17 ± 8 kJ/mol

Solid-state reactions, energies at 0 K

2 BaSe + ZrI4 → 2 BaI2 + ZrSe2
Formation energies (kcal/mol): BaSe -110.4; ZrI4 -119.1; BaI2 -145.8; ZrSe2 -105.2.
ΔE = 2×(-145.8) + 1×(-105.2) − 2×(-110.4) − 1×(-119.1) ≈ -57 ± 6 kcal/mol

CaSe + CdTe → CaTe + CdSe
Formation energies (kcal/mol): CaSe -106.7; CdTe -24.5; CaTe -87.4; CdSe -34.7.
ΔE = 1×(-87.4) + 1×(-34.7) − 1×(-106.7) − 1×(-24.5) ≈ 9 ± 3 kcal/mol

2 Rb2Te + ZrBr4 → 4 RbBr + ZrTe2
Formation energies (kcal/mol): Rb2Te -81; ZrBr4 -167; RbBr -93; ZrTe2 -71.
ΔE = 4×(-93) + 1×(-71) − 2×(-81) − 1×(-167) = -114 ± 8 kcal/mol

2 NaCl + Cs2O → Na2O + 2 CsCl
Formation energies (kcal/mol): NaCl -98.7; Cs2O -81.1; Na2O -98.9; CsCl -106.1.
ΔE = 1×(-98.9) + 2×(-106.1) − 2×(-98.7) − 1×(-81.1) ≈ -33 ± 3 kcal/mol

3 BaF2 + La2S3 → 3 BaS + 2 LaF3
Formation energies (kcal/mol): BaF2 -290; La2S3 -287; BaS -113; LaF3 -412.
ΔE = 3×(-113) + 2×(-412) − 3×(-290) − 1×(-287) = -6 ± 7 kcal/mol

Ga2S3 + 2 GdBr3 → 2 GaBr3 + Gd2S3
Formation energies (kcal/mol): Ga2S3 -100.0; GdBr3 -193.8; GaBr3 -89.2; Gd2S3 -276.1.
ΔE = 2×(-89.2) + 1×(-276.1) − 1×(-100.0) − 2×(-193.8) ≈ 33 ± 7 kcal/mol